Relaxed crystal structure (computed, machine-learned potential, ±5 kJ/mol per atom)

### Ti2MnGa
Space group F-43m (No. 216), 16 atoms in the conventional cell
Cell: a = 6.207 Å
Ti ×4 at 0.0000 0.5000 0.5000; neighbours 4 Ga at 2.69 Å, 4 Ti at 2.69 Å, 6 Mn at 3.10 Å
Ti ×4 at 0.2500 0.7500 0.7500; neighbours 4 Ti at 2.69 Å, 4 Mn at 2.69 Å, 6 Ga at 3.10 Å
Mn ×4 at 0.0000 0.0000 0.5000; neighbours 10 Ti at 2.69–3.10 Å, 4 Ga at 2.69 Å
Ga ×4 at 0.7500 0.2500 0.2500; neighbours 4 Mn at 2.69 Å, 10 Ti at 2.69–3.10 Å
Volume 59.8 Å³ per formula unit, formation energy -102 kJ/mol
Same arrangement of atoms: Li2AuSb, ZrPtZn2, Li2AgGe, Li2CuSb

---

Relaxed crystal structures

Zr3Mn2Ga6
Space group Pmmn (No. 59), 22 atoms in the conventional cell, origin choice 2
Cell: a = 5.418 Å, b = 8.755 Å, c = 7.718 Å
Zr ×4 at 0.2500 0.5298 0.3539; neighbours 9 Ga at 2.80–2.99 Å, 2 Mn at 3.06 Å, 6 Zr at 3.47–4.07 Å
Zr ×2 at 0.2500 0.2500 0.7743; neighbours 7 Ga at 2.75–2.96 Å, 4 Mn at 3.11 Å, 6 Zr at 3.47–4.07 Å
Mn ×4 at 0.0000 0.0000 0.0000; neighbours 6 Ga at 2.52–2.77 Å, 2 Mn at 2.71 Å, 4 Zr at 3.06–3.11 Å
Ga ×4 at 0.2500 0.9375 0.7337; neighbours 2 Mn at 2.52 Å, 2 Ga at 2.61 Å, 4 Zr at 2.75–2.94 Å
Ga ×2 at 0.2500 0.2500 0.1322; neighbours 3 Zr at 2.76–2.99 Å, 4 Mn at 2.77 Å, 2 Ga at 2.82 Å
Ga ×2 at 0.7500 0.2500 0.9288; neighbours 4 Mn at 2.63 Å, 4 Zr at 2.91–2.96 Å
Ga ×4 at 0.0094 0.2500 0.4557; neighbours 5 Ga at 2.61–2.82 Å, 5 Zr at 2.78–2.88 Å
Volume 183.1 Å³ per formula unit, formation energy -590 kJ/mol

---

ZrMnGa
Space group Amm2 (No. 38), 24 atoms in the conventional cell
Cell: a = 8.472 Å, b = 5.218 Å, c = 8.791 Å
Zr ×4 at 0.8085 0.0000 0.3333; neighbours 5 Mn at 2.97–3.07 Å, 7 Ga at 3.01–3.05 Å, 4 Zr at 3.14–3.24 Å
Zr ×4 at 0.6795 0.0000 0.6678; neighbours 5 Ga at 2.93–3.07 Å, 7 Mn at 2.94–3.08 Å, 4 Zr at 3.04–3.18 Å
Mn ×2 at 0.0000 0.0000 0.8343; neighbours 6 Ga at 2.50–2.62 Å, 6 Zr at 3.07 Å
Mn ×4 at 0.5000 0.7606 0.4093; neighbours 4 Mn at 2.42–2.72 Å, 2 Ga at 2.56 Å, 6 Zr at 2.94–3.01 Å
Mn ×2 at 0.5000 0.0000 0.1730; neighbours 4 Mn at 2.42–2.69 Å, 2 Ga at 2.56 Å, 6 Zr at 2.97–3.02 Å
Ga ×4 at 0.7396 0.0000 0.9960; neighbours 4 Mn at 2.56–2.62 Å, 2 Ga at 2.71 Å, 6 Zr at 2.93–3.06 Å
Ga ×4 at 0.0000 0.2420 0.5892; neighbours 2 Mn at 2.50–2.61 Å, 4 Ga at 2.53–2.71 Å, 6 Zr at 3.01–3.07 Å
Volume 48.6 Å³ per formula unit, formation energy -127 kJ/mol

---

Mo3Ga
Space group Pm-3n (No. 223), 8 atoms in the conventional cell
Cell: a = 4.933 Å
Ga ×2 at 0.0000 0.0000 0.0000; neighbours 12 Mo at 2.76 Å
Mo ×6 at 0.2500 0.0000 0.5000; neighbours 10 Mo at 2.47–3.02 Å, 4 Ga at 2.76 Å
Volume 60.0 Å³ per formula unit, formation energy -75 kJ/mol
Same arrangement of atoms: W3Re, Ta3Sb, Cr3Ir, Ti3Ir

---

Mo6Ga31
Space group P-1 (No. 2), 74 atoms in the conventional cell
Cell: a = 9.469 Å, b = 9.479 Å, c = 14.477 Å, α = 87.40 °, β = 80.93 °, γ = 85.29 °
Ga ×2 at 0.5273 0.5658 0.6680; neighbours 8 Ga at 2.70–2.99 Å
Ga ×1 at 0.0000 0.0000 0.0000; neighbours 6 Ga at 2.79–2.83 Å, 2 Mo at 2.86 Å
Ga ×1 at 0.0000 0.5000 0.5000; neighbours 2 Mo at 2.56 Å, 8 Ga at 2.73–3.05 Å
Ga ×1 at 0.5000 0.0000 0.5000; neighbours 2 Mo at 2.55 Å, 8 Ga at 2.68–3.00 Å
Ga ×1 at 0.5000 0.5000 0.0000; neighbours 2 Mo at 2.52 Å, 8 Ga at 2.76–2.84 Å
Ga ×2 at 0.1820 0.8899 0.3922; neighbours 2 Mo at 2.60–2.62 Å, 6 Ga at 2.65–2.85 Å
Ga ×2 at 0.6860 0.8372 0.9163; neighbours 2 Mo at 2.58–2.63 Å, 7 Ga at 2.71–2.96 Å
Ga ×2 at 0.4704 0.9305 0.3271; neighbours 2 Mo at 2.53 Å, 7 Ga at 2.68–2.98 Å
Ga ×2 at 0.8919 0.7181 0.2945; neighbours 2 Mo at 2.55–2.58 Å, 6 Ga at 2.64–2.92 Å
Ga ×2 at 0.4018 0.7887 0.9787; neighbours 2 Mo at 2.58–2.62 Å, 6 Ga at 2.74–2.98 Å
Ga ×2 at 0.7287 0.9250 0.0844; neighbours 2 Mo at 2.56–2.58 Å, 5 Ga at 2.71–2.82 Å
Ga ×2 at 0.7635 0.9828 0.2629; neighbours 2 Mo at 2.60–2.65 Å, 7 Ga at 2.65–2.97 Å
Ga ×2 at 0.1204 0.7296 0.0390; neighbours 2 Mo at 2.56–2.59 Å, 6 Ga at 2.71–3.02 Å
Ga ×2 at 0.8588 0.6541 0.1197; neighbours 2 Mo at 2.58–2.63 Å, 7 Ga at 2.70–2.97 Å
Ga ×2 at 0.0408 0.5682 0.6745; neighbours 2 Mo at 2.53 Å, 8 Ga at 2.73–3.05 Å
Ga ×2 at 0.9592 0.8517 0.6358; neighbours 2 Mo at 2.59–2.63 Å, 7 Ga at 2.66–3.04 Å
Ga ×2 at 0.6676 0.7966 0.5964; neighbours 2 Mo at 2.72–2.76 Å, 7 Ga at 2.73–3.04 Å
Ga ×2 at 0.4353 0.8943 0.1460; neighbours 2 Mo at 2.54 Å, 6 Ga at 2.74–2.89 Å
Ga ×2 at 0.9540 0.3710 0.1407; neighbours 2 Mo at 2.56–2.61 Å, 6 Ga at 2.75–3.02 Å
Ga ×2 at 0.8452 0.1685 0.7859; neighbours 2 Mo at 2.60–2.65 Å, 7 Ga at 2.68–3.03 Å
Ga ×2 at 0.2117 0.5950 0.3547; neighbours 2 Mo at 2.69–2.80 Å, 7 Ga at 2.78–3.05 Å
Ga ×2 at 0.7824 0.5595 0.9501; neighbours 2 Mo at 2.54 Å, 7 Ga at 2.75–3.02 Å
Ga ×2 at 0.6014 0.6708 0.2663; neighbours 6 Ga at 2.70–2.97 Å, 2 Mo at 2.71–2.79 Å
Ga ×2 at 0.9609 0.9086 0.8231; neighbours 2 Mo at 2.56–2.60 Å, 6 Ga at 2.68–2.95 Å
Ga ×2 at 0.7595 0.6584 0.7570; neighbours 2 Mo at 2.64–2.66 Å, 9 Ga at 2.82–3.04 Å
Ga ×2 at 0.2710 0.7233 0.6896; neighbours 6 Ga at 2.72–2.88 Å, 2 Mo at 2.76–2.87 Å
Ga ×2 at 0.9209 0.7873 0.4647; neighbours 2 Mo at 2.61 Å, 6 Ga at 2.64–2.82 Å
Ga ×2 at 0.2149 0.9517 0.5639; neighbours 2 Mo at 2.61 Å, 6 Ga at 2.65–2.84 Å
Ga ×2 at 0.3715 0.6009 0.1744; neighbours 2 Mo at 2.65 Å, 9 Ga at 2.80–3.03 Å
Ga ×2 at 0.4776 0.8222 0.7855; neighbours 2 Mo at 2.67–2.71 Å, 9 Ga at 2.79–3.04 Å
Ga ×2 at 0.6599 0.4311 0.1474; neighbours 2 Mo at 2.71 Å, 9 Ga at 2.78–3.03 Å
Ga ×2 at 0.3038 0.4545 0.5463; neighbours 2 Mo at 2.61 Å, 4 Ga at 2.75–3.05 Å
Ga ×2 at 0.4348 0.6986 0.4819; neighbours 2 Mo at 2.61–2.63 Å, 3 Ga at 2.75–3.00 Å
Mo ×2 at 0.1567 0.6970 0.5280; neighbours 10 Ga at 2.54–2.76 Å
Mo ×2 at 0.6710 0.8156 0.4078; neighbours 10 Ga at 2.53–2.72 Å
Mo ×2 at 0.6065 0.6943 0.0730; neighbours 10 Ga at 2.52–2.79 Å
Mo ×2 at 0.7293 0.9377 0.7461; neighbours 10 Ga at 2.53–2.76 Å
Mo ×2 at 0.0916 0.5745 0.1918; neighbours 10 Ga at 2.53–2.80 Å
Mo ×2 at 0.7968 0.1685 0.1252; neighbours 10 Ga at 2.56–2.87 Å
Volume 639.0 Å³ per formula unit, formation energy -607 kJ/mol